## Crystal structures (computed, ±5 kJ/mol per atom)

NdAs
Space group Pm-3m (No. 221), 2 atoms in the conventional cell
Cell: a = 3.618 Å
Nd ×1 at 0.5000 0.5000 0.5000
As ×1 at 0.0000 0.0000 0.0000
Volume 47.4 Å³ per formula unit, formation energy -256 kJ/mol
Same arrangement of atoms: LiPb, MgNd, EuZn, YP

Rb6Ge2O7
Space group P2_1/c (No. 14), 30 atoms in the conventional cell
Cell: a = 6.767 Å, b = 9.373 Å, c = 11.450 Å, β = 124.62 °
Rb ×4 at 0.1026 0.7843 0.2208
Rb ×4 at 0.5328 0.3524 0.4167
Rb ×4 at 0.2932 0.4741 0.0455
Ge ×4 at 0.1770 0.3619 0.6285
O ×4 at 0.9911 0.2881 0.0649
O ×2 at 0.0000 0.0000 0.0000
O ×4 at 0.2407 0.0828 0.2919
O ×4 at 0.4352 0.3399 0.6299
Volume 298.8 Å³ per formula unit, formation energy -2826 kJ/mol

LiSc2Ga
Space group P4/mmm (No. 123), 4 atoms in the conventional cell
Cell: a = 4.669 Å, c = 3.518 Å
Li ×1 at 0.5000 0.5000 0.5000
Sc ×2 at 0.0000 0.5000 0.0000
Ga ×1 at 0.0000 0.0000 0.5000
Volume 76.7 Å³ per formula unit, formation energy -128 kJ/mol
Same arrangement of atoms: Ba2MgCd, Y2HgIn, LiSr2Zn